# Relaxed crystal structures (computed, machine-learned potential, ±0.05 eV/atom)

### ZnHoMo2O6
Space group Pmn2_1 (No. 31), 20 atoms in the conventional cell
Cell: a = 7.699 Å, b = 5.517 Å, c = 5.313 Å
Ho ×2 at 0.5000 0.1867 0.0094
Zn ×2 at 0.5000 0.7198 0.4999
Mo ×4 at 0.7516 0.7406 0.9989
O ×2 at 0.0000 0.6623 0.1193
O ×4 at 0.6877 0.4375 0.1828
O ×4 at 0.6851 0.9320 0.3220
O ×2 at 0.0000 0.1944 0.3639
Volume 112.8 Å³ per formula unit, formation energy -2.252 eV/atom

---

### HoN
Space group Pm-3m (No. 221), 2 atoms in the conventional cell
Cell: a = 2.954 Å
Ho ×1 at 0.5000 0.5000 0.5000
N ×1 at 0.0000 0.0000 0.0000
Volume 25.8 Å³ per formula unit, formation energy -0.999 eV/atom

---

### HoN
Space group Fm-3m (No. 225), 8 atoms in the conventional cell
Cell: a = 4.842 Å
Ho ×4 at 0.0000 0.0000 0.0000
N ×4 at 0.5000 0.0000 0.0000
Volume 28.4 Å³ per formula unit, formation energy -1.913 eV/atom

---

### HoNO4
Space group Aem2 (No. 39), 24 atoms in the conventional cell
Cell: a = 9.718 Å, b = 5.393 Å, c = 5.543 Å
Ho ×4 at 0.3832 0.7500 0.5483
N ×4 at 0.8402 0.7500 0.4132
O ×4 at 0.9439 0.7500 0.5265
O ×4 at 0.5000 0.0000 0.2896
O ×8 at 0.2212 0.0503 0.3441
Volume 72.6 Å³ per formula unit, formation energy -1.804 eV/atom

---

### HoN3O9
Space group P2_1/c (No. 14), 52 atoms in the conventional cell
Cell: a = 10.912 Å, b = 6.092 Å, c = 9.543 Å, β = 92.93 °
Ho ×4 at 0.2638 0.3211 0.7902
N ×4 at 0.5072 0.6127 0.6711
N ×4 at 0.7887 0.2705 0.6943
N ×4 at 0.1170 0.2849 0.0319
O ×4 at 0.5775 0.5700 0.7763
O ×4 at 0.5472 0.7383 0.5802
O ×4 at 0.4028 0.5355 0.6573
O ×4 at 0.7213 0.1788 0.6012
O ×4 at 0.8141 0.4682 0.6870
O ×4 at 0.8314 0.1562 0.7936
O ×4 at 0.2354 0.2685 0.0448
O ×4 at 0.0732 0.3437 0.9158
O ×4 at 0.0580 0.2402 0.1331
Volume 158.4 Å³ per formula unit, formation energy -1.008 eV/atom

---

### Ho3NSe3
Space group C2/c (No. 15), 56 atoms in the conventional cell
Cell: a = 11.478 Å, b = 10.050 Å, c = 12.434 Å, β = 112.66 °
Ho ×8 at 0.6798 0.0729 0.3881
Ho ×8 at 0.4258 0.6375 0.8779
Ho ×8 at 0.8195 0.8410 0.6189
Se ×8 at 0.5726 0.3539 0.6269
Se ×8 at 0.4187 0.9150 0.8589
Se ×8 at 0.8271 0.8669 0.1286
N ×8 at 0.2428 0.8678 0.0755
Volume 165.4 Å³ per formula unit, formation energy -2.097 eV/atom

---

# Relaxed crystal structures (±5 kJ/mol per atom)

### NaHo3
Space group Fm-3m (No. 225), 16 atoms in the conventional cell
Cell: a = 7.890 Å
Na ×4 at 0.0000 0.5000 0.5000; neighbours 14 Ho at 3.42–3.95 Å
Ho ×8 at 0.2500 0.2500 0.2500; neighbours 10 Ho at 3.42–3.95 Å, 4 Na at 3.42 Å
Ho ×4 at 0.5000 0.0000 0.0000; neighbours 8 Ho at 3.42 Å, 6 Na at 3.95 Å
Volume 122.8 Å³ per formula unit, formation energy 129 kJ/mol
Same arrangement of atoms: Sr3W, V3Ru, Fe3Si, Yb3Ac

---

### Na3HoTi2Nb2O12
Space group Pmc2_1 (No. 26), 40 atoms in the conventional cell
Cell: a = 15.330 Å, b = 5.370 Å, c = 5.486 Å
Na ×4 at 0.7480 0.7504 0.9713; neighbours 10 O at 2.34–3.05 Å
Na ×2 at 0.0000 0.2406 0.5089; neighbours 9 O at 2.31–2.91 Å
Ho ×2 at 0.5000 0.2630 0.5595; neighbours 9 O at 2.30–3.17 Å
Ti ×4 at 0.3729 0.7631 0.5206; neighbours 6 O at 1.83–2.17 Å
Nb ×4 at 0.8728 0.7434 0.4810; neighbours 6 O at 1.87–2.08 Å
O ×2 at 0.5000 0.8446 0.4657; neighbours 2 Ti at 2.02 Å, 3 Ho at 2.30–3.17 Å
O ×2 at 0.0000 0.8088 0.4959; neighbours 2 Nb at 1.98 Å, 3 Na at 2.32–2.83 Å
O ×4 at 0.8569 0.9507 0.2102; neighbours 2 Nb at 1.87–2.08 Å, 3 Na at 2.38–2.72 Å
O ×4 at 0.6353 0.9432 0.1897; neighbours 2 Ti at 1.83–2.06 Å, 2 Na at 2.34–2.84 Å, 1 Ho at 2.46 Å
O ×4 at 0.7461 0.3154 0.0234; neighbours 1 Ti at 1.87 Å, 1 Nb at 1.98 Å, 4 Na at 2.35–3.05 Å
O ×4 at 0.8884 0.4456 0.3079; neighbours 2 Nb at 1.88–2.07 Å, 3 Na at 2.31–2.91 Å
O ×4 at 0.4064 0.4549 0.2810; neighbours 2 Ti at 1.92–2.17 Å, 2 Ho at 2.34–2.41 Å, 1 Na at 2.81 Å
Volume 225.8 Å³ per formula unit, formation energy -5849 kJ/mol

---

### NaHoP2O7
Space group P2_1/c (No. 14), 44 atoms in the conventional cell
Cell: a = 8.608 Å, b = 5.340 Å, c = 13.978 Å, β = 110.50 °
Na ×4 at 0.0565 0.2206 0.3351; neighbours 6 O at 2.39–2.62 Å
Ho ×4 at 0.7520 0.7337 0.8524; neighbours 6 O at 2.18–2.29 Å
P ×4 at 0.8095 0.2141 0.0216; neighbours 4 O at 1.50–1.61 Å
P ×4 at 0.6884 0.2443 0.1871; neighbours 4 O at 1.50–1.60 Å
O ×4 at 0.7586 0.3586 0.9230; neighbours 1 P at 1.50 Å, 1 Ho at 2.22 Å
O ×4 at 0.9691 0.3067 0.1010; neighbours 1 P at 1.52 Å, 1 Ho at 2.27 Å, 1 Na at 2.42 Å
O ×4 at 0.8132 0.9334 0.0041; neighbours 1 P at 1.52 Å, 1 Ho at 2.26 Å, 1 Na at 2.42 Å
O ×4 at 0.6681 0.2700 0.0692; neighbours 2 P at 1.60 Å
O ×4 at 0.5153 0.2290 0.1886; neighbours 1 P at 1.50 Å, 1 Ho at 2.18 Å
O ×4 at 0.7887 0.0082 0.2270; neighbours 1 P at 1.52 Å, 1 Ho at 2.29 Å, 2 Na at 2.39–2.54 Å
O ×4 at 0.7844 0.4723 0.2430; neighbours 1 P at 1.52 Å, 1 Ho at 2.28 Å, 2 Na at 2.42–2.62 Å
Volume 150.5 Å³ per formula unit, formation energy -3179 kJ/mol

---

### NaHoP4O12
Space group P2_1/c (No. 14), 72 atoms in the conventional cell
Cell: a = 7.123 Å, b = 12.927 Å, c = 11.928 Å, β = 126.03 °
Na ×4 at 0.9372 0.7214 0.9379; neighbours 8 O at 2.33–2.98 Å
Ho ×4 at 0.5367 0.7175 0.0233; neighbours 8 O at 2.29–2.43 Å
P ×4 at 0.3439 0.8708 0.1952; neighbours 4 O at 1.48–1.59 Å
P ×4 at 0.0049 0.8970 0.2551; neighbours 4 O at 1.49–1.58 Å
P ×4 at 0.8870 0.1147 0.2630; neighbours 4 O at 1.48–1.59 Å
P ×4 at 0.4311 0.0908 0.1997; neighbours 4 O at 1.48–1.60 Å
O ×4 at 0.8996 0.6472 0.1021; neighbours 1 P at 1.48 Å, 1 Na at 2.33 Å, 1 Ho at 2.35 Å
O ×4 at 0.1937 0.6093 0.9063; neighbours 1 P at 1.49 Å, 1 Ho at 2.42 Å, 1 Na at 2.53 Å
O ×4 at 0.3309 0.7865 0.1063; neighbours 1 P at 1.48 Å, 1 Ho at 2.37 Å, 1 Na at 2.45 Å
O ×4 at 0.5247 0.8679 0.3469; neighbours 1 P at 1.48 Å, 1 Ho at 2.33 Å, 1 Na at 2.72 Å
O ×4 at 0.3501 0.9781 0.1324; neighbours 2 P at 1.59 Å
O ×4 at 0.0933 0.8720 0.1634; neighbours 2 P at 1.58 Å, 1 Na at 2.96 Å
O ×4 at 0.7951 0.8322 0.2034; neighbours 1 P at 1.49 Å, 1 Ho at 2.36 Å, 1 Na at 2.45 Å
O ×4 at 0.9236 0.0124 0.2062; neighbours 2 P at 1.58 Å
O ×4 at 0.7065 0.0798 0.2933; neighbours 2 P at 1.59 Å
O ×4 at 0.7788 0.1899 0.1477; neighbours 1 P at 1.48 Å, 1 Ho at 2.29 Å, 1 Na at 2.98 Å
O ×4 at 0.3624 0.1101 0.2937; neighbours 1 P at 1.49 Å, 1 Ho at 2.32 Å
O ×4 at 0.3463 0.1638 0.0830; neighbours 1 P at 1.48 Å, 1 Na at 2.40 Å, 1 Ho at 2.43 Å
Volume 222.1 Å³ per formula unit, formation energy -4823 kJ/mol

---

### Na3HoP2O8
Space group Pca2_1 (No. 29), 112 atoms in the conventional cell
Cell: a = 13.698 Å, b = 5.241 Å, c = 18.334 Å
Na ×4 at 0.2837 0.9998 0.5095; neighbours 8 O at 2.31–2.96 Å
Na ×4 at 0.5480 0.0084 0.8517; neighbours 7 O at 2.26–2.92 Å
Na ×4 at 0.6404 0.0065 0.6729; neighbours 6 O at 2.25–2.52 Å
Na ×4 at 0.7024 0.5219 0.7699; neighbours 7 O at 2.26–2.82 Å
Na ×4 at 0.5306 0.4634 0.6119; neighbours 8 O at 2.30–2.89 Å
Na ×4 at 0.6101 0.5011 0.9506; neighbours 7 O at 2.30–3.04 Å
Ho ×4 at 0.8907 0.0691 0.6957; neighbours 8 O at 2.26–2.90 Å
Ho ×4 at 0.8596 0.4515 0.9279; neighbours 8 O at 2.25–2.99 Å
P ×4 at 0.0254 0.0269 0.5203; neighbours 4 O at 1.52–1.55 Å
P ×4 at 0.2761 0.0009 0.8469; neighbours 4 O at 1.53–1.55 Å
P ×4 at 0.9742 0.5196 0.7754; neighbours 4 O at 1.53–1.54 Å
P ×4 at 0.7736 0.5389 0.6025; neighbours 4 O at 1.52–1.55 Å
O ×4 at 0.6910 0.4284 0.6479; neighbours 1 P at 1.52 Å, 3 Na at 2.29–2.36 Å
O ×4 at 0.0306 0.2981 0.7394; neighbours 1 P at 1.54 Å, 1 Ho at 2.40 Å, 4 Na at 2.51–2.65 Å
O ×4 at 0.6198 0.1265 0.5067; neighbours 1 P at 1.54 Å, 1 Ho at 2.25 Å, 2 Na at 2.34–2.89 Å
O ×4 at 0.7210 0.2149 0.8870; neighbours 1 P at 1.55 Å, 1 Ho at 2.39 Å, 4 Na at 2.43–2.70 Å
O ×4 at 0.0418 0.3112 0.5011; neighbours 1 P at 1.55 Å, 1 Ho at 2.27 Å, 2 Na at 2.35–2.49 Å
O ×4 at 0.0575 0.0827 0.9746; neighbours 1 P at 1.52 Å, 3 Na at 2.31–2.34 Å
O ×4 at 0.5031 0.2285 0.7385; neighbours 1 P at 1.53 Å, 1 Ho at 2.33 Å, 3 Na at 2.45–2.66 Å
O ×4 at 0.8670 0.3779 0.6117; neighbours 1 P at 1.54 Å, 1 Ho at 2.26 Å, 3 Na at 2.39–3.04 Å
O ×4 at 0.8656 0.4653 0.7652; neighbours 1 P at 1.53 Å, 1 Na at 2.26 Å, 2 Ho at 2.46–2.99 Å
O ×4 at 0.8850 0.0548 0.8538; neighbours 1 P at 1.53 Å, 1 Na at 2.26 Å, 2 Ho at 2.51–2.90 Å
O ×4 at 0.2933 0.1812 0.6254; neighbours 1 P at 1.55 Å, 1 Ho at 2.27 Å, 2 Na at 2.33–2.47 Å
O ×4 at 0.2479 0.0030 0.7658; neighbours 1 P at 1.54 Å, 3 Na at 2.25–2.82 Å, 1 Ho at 2.37 Å
O ×4 at 0.4990 0.4671 0.8572; neighbours 1 P at 1.54 Å, 3 Na at 2.30–2.92 Å, 1 Ho at 2.35 Å
O ×4 at 0.5037 0.9975 0.6026; neighbours 1 P at 1.54 Å, 3 Na at 2.27–2.83 Å, 1 Ho at 2.33 Å
O ×4 at 0.7484 0.7423 0.8812; neighbours 1 P at 1.53 Å, 1 Ho at 2.32 Å, 3 Na at 2.43–2.75 Å
O ×4 at 0.7500 0.5405 0.5202; neighbours 1 P at 1.54 Å, 1 Ho at 2.31 Å, 3 Na at 2.31–2.88 Å
Volume 164.5 Å³ per formula unit, formation energy -3915 kJ/mol

---

### Na2HoWPO8
Space group Ibca (No. 73), 104 atoms in the conventional cell
Cell: a = 6.866 Å, b = 12.068 Å, c = 17.890 Å
Na ×16 at 0.4916 0.9494 0.8456; neighbours 6 O at 2.26–3.01 Å
Ho ×8 at 0.7500 0.8221 0.0000; neighbours 8 O at 2.26–2.42 Å
P ×8 at 0.2500 0.4309 0.0000; neighbours 4 O at 1.53 Å
W ×8 at 0.0000 0.2500 0.1787; neighbours 4 O at 1.77–1.79 Å
O ×16 at 0.7613 0.0069 0.4316; neighbours 1 P at 1.53 Å, 2 Na at 2.35–2.42 Å, 1 Ho at 2.40 Å
O ×16 at 0.0751 0.3518 0.9927; neighbours 1 P at 1.54 Å, 2 Ho at 2.26–2.42 Å, 1 Na at 2.92 Å
O ×16 at 0.2102 0.2264 0.1216; neighbours 1 W at 1.79 Å, 1 Ho at 2.27 Å, 1 Na at 3.01 Å
O ×16 at 0.9596 0.1294 0.2325; neighbours 1 W at 1.77 Å, 2 Na at 2.26–2.60 Å
Volume 185.3 Å³ per formula unit, formation energy -3503 kJ/mol

---

### NaHo9Si6O26
Space group P3 (No. 143), 42 atoms in the conventional cell
Cell: a = 9.287 Å, c = 6.755 Å
Na ×1 at 0.6667 0.3333 0.5061; neighbours 9 O at 2.39–2.89 Å
Ho ×3 at 0.7643 0.9983 0.2511; neighbours 8 O at 2.18–3.21 Å
Ho ×3 at 0.2403 0.0061 0.7484; neighbours 7 O at 2.20–2.56 Å
Ho ×1 at 0.3333 0.6667 0.0020; neighbours 9 O at 2.29–2.68 Å
Ho ×1 at 0.3333 0.6667 0.4998; neighbours 9 O at 2.28–2.72 Å
Ho ×1 at 0.6667 0.3333 0.9987; neighbours 9 O at 2.29–2.79 Å
Si ×3 at 0.6278 0.5988 0.2500; neighbours 4 O at 1.61–1.63 Å
Si ×3 at 0.3705 0.3972 0.7534; neighbours 4 O at 1.59–1.64 Å
O ×1 at 0.0000 0.0000 0.2413; neighbours 3 Ho at 2.18 Å
O ×1 at 0.0000 0.0000 0.7484; neighbours 3 Ho at 2.20 Å
O ×3 at 0.5053 0.6767 0.2518; neighbours 1 Si at 1.62 Å, 3 Ho at 2.28–2.74 Å
O ×3 at 0.4783 0.3078 0.7624; neighbours 1 Si at 1.59 Å, 2 Ho at 2.29–2.56 Å, 1 Na at 2.39 Å
O ×3 at 0.4723 0.6007 0.7495; neighbours 1 Si at 1.64 Å, 3 Ho at 2.36–2.40 Å
O ×3 at 0.5227 0.3990 0.2372; neighbours 1 Si at 1.61 Å, 2 Ho at 2.33–2.36 Å, 1 Na at 2.50 Å
O ×3 at 0.7517 0.6636 0.0595; neighbours 1 Si at 1.63 Å, 3 Ho at 2.26–2.79 Å
O ×3 at 0.2498 0.3439 0.5600; neighbours 1 Si at 1.63 Å, 3 Ho at 2.29–2.72 Å
O ×3 at 0.2458 0.3481 0.9433; neighbours 1 Si at 1.63 Å, 3 Ho at 2.30–2.68 Å
O ×3 at 0.7557 0.6753 0.4346; neighbours 1 Si at 1.62 Å, 3 Ho at 2.25–3.21 Å, 1 Na at 2.89 Å
Volume 504.6 Å³ per formula unit, formation energy -14754 kJ/mol

---

### Na3HoSi2O7
Space group P6_3/m (No. 176), 78 atoms in the conventional cell
Cell: a = 9.379 Å, c = 13.695 Å
Na ×2 at 0.0000 0.0000 0.0000; neighbours 6 O at 2.55 Å
Na ×2 at 0.3333 0.6667 0.2500; neighbours 6 O at 2.48 Å
Na ×2 at 0.3333 0.6667 0.7500; neighbours 3 O at 2.26 Å
Na ×12 at 0.9862 0.6693 0.9119; neighbours 4 O at 2.27–2.46 Å
Ho ×2 at 0.0000 0.0000 0.7500; neighbours 6 O at 2.27 Å
Ho ×4 at 0.3333 0.6667 0.0195; neighbours 6 O at 2.23–2.25 Å
Si ×12 at 0.6544 0.6726 0.8592; neighbours 4 O at 1.61–1.67 Å
O ×12 at 0.5609 0.7309 0.9353; neighbours 1 Si at 1.62 Å, 1 Ho at 2.23 Å, 2 Na at 2.33–2.46 Å
O ×12 at 0.8507 0.7997 0.8610; neighbours 1 Si at 1.62 Å, 2 Na at 2.27–2.55 Å, 1 Ho at 2.27 Å
O ×12 at 0.4846 0.8764 0.1220; neighbours 1 Si at 1.61 Å, 1 Ho at 2.25 Å, 2 Na at 2.32–2.48 Å
O ×6 at 0.5836 0.6860 0.7500; neighbours 2 Si at 1.67 Å, 1 Na at 2.26 Å
Volume 173.9 Å³ per formula unit, formation energy -3787 kJ/mol
Same arrangement of atoms: Ag3YSi2O7